Crystal structures (calculated, from a machine-learned potential, ±0.05 eV per atom)

### AlS2O12
Space group P2_1/c (No. 14), 60 atoms in the conventional cell
Cell: a = 5.415 Å, b = 9.336 Å, c = 15.554 Å, β = 92.90 °
Al ×2 at 0.5000 0.0000 0.5000; neighbours 6 O at 1.83–1.99 Å
Al ×2 at 0.0000 0.0000 0.0000; neighbours 6 O at 1.80–2.02 Å
S ×4 at 0.8088 0.2308 0.6034; neighbours 4 O at 1.46–1.47 Å
S ×4 at 0.7537 0.7457 0.0857; neighbours 4 O at 1.43–1.52 Å
O ×4 at 0.0194 0.2242 0.6666; neighbours 1 S at 1.47 Å
O ×4 at 0.5414 0.7394 0.1406; neighbours 1 S at 1.47 Å
O ×4 at 0.7568 0.0913 0.5642; neighbours 1 S at 1.46 Å, 1 Al at 1.88 Å
O ×4 at 0.7775 0.8993 0.0577; neighbours 1 S at 1.51 Å, 1 Al at 1.80 Å
O ×4 at 0.6195 0.2770 0.6622; neighbours 1 S at 1.47 Å
O ×4 at 0.9808 0.6949 0.1250; neighbours 1 S at 1.43 Å
O ×4 at 0.8442 0.3332 0.5344; neighbours 1 S at 1.46 Å, 1 Al at 1.86 Å
O ×4 at 0.6837 0.6649 0.0036; neighbours 1 S at 1.52 Å, 1 Al at 1.83 Å
O ×4 at 0.3622 0.9616 0.6138; neighbours 1 Al at 1.99 Å
O ×4 at 0.2576 0.0057 0.0986; neighbours 1 O at 1.31 Å, 1 Al at 2.02 Å
O ×4 at 0.6583 0.0218 0.7668; neighbours 1 O at 1.22 Å
O ×4 at 0.1813 0.5258 0.6748; neighbours 2 O at 1.22–1.31 Å
Volume 196.3 Å³ per formula unit, formation energy -14.53 eV per formula unit

---

### ScPt3C
Space group Pm-3m (No. 221), 5 atoms in the conventional cell
Cell: a = 4.189 Å
Sc ×1 at 0.5000 0.5000 0.5000; neighbours 12 Pt at 2.96 Å, 6 Sc at 4.19 Å
Pt ×3 at 0.5000 0.0000 0.0000; neighbours 2 C at 2.09 Å, 4 Sc at 2.96 Å, 8 Pt at 2.96 Å
C ×1 at 0.0000 0.0000 0.0000; neighbours 6 Pt at 2.09 Å
Volume 73.5 Å³ per formula unit, formation energy -0.69 eV per formula unit

---

### Li9Co5Mn2O16
Space group C2 (No. 5), 64 atoms in the conventional cell
Cell: a = 9.900 Å, b = 5.605 Å, c = 9.720 Å, β = 109.01 °
Li ×4 at 0.7589 0.2544 0.7612; neighbours 6 O at 2.00–2.21 Å
Li ×4 at 0.7558 0.4976 0.0005; neighbours 6 O at 2.06–2.17 Å
Li ×4 at 0.7538 0.7473 0.7543; neighbours 6 O at 1.96–2.14 Å
Li ×4 at 0.7523 0.4994 0.5017; neighbours 6 O at 2.07–2.10 Å
Li ×2 at 0.0000 0.2571 0.0000; neighbours 6 O at 1.97–2.04 Å
Mn ×4 at 0.5006 0.5030 0.7547; neighbours 6 O at 1.84–1.96 Å
Co ×4 at 0.9994 0.4985 0.2488; neighbours 6 O at 1.89–1.94 Å
Co ×2 at 0.5000 0.2476 0.5000; neighbours 6 O at 1.90 Å
Co ×2 at 0.5000 0.2490 0.0000; neighbours 6 O at 1.90–1.94 Å
Co ×2 at 0.5000 0.7488 0.5000; neighbours 6 O at 1.90–1.92 Å
O ×4 at 0.6102 0.4968 0.6193; neighbours 2 Co at 1.91 Å, 1 Mn at 1.96 Å, 3 Li at 2.08–2.14 Å
O ×4 at 0.6148 0.7448 0.8613; neighbours 1 Mn at 1.85 Å, 1 Co at 1.91 Å, 4 Li at 1.98–2.11 Å
O ×4 at 0.6122 0.0125 0.1258; neighbours 2 Co at 1.89 Å, 4 Li at 1.96–2.07 Å
O ×4 at 0.6087 0.9984 0.6173; neighbours 3 Co at 1.90–1.94 Å, 3 Li at 2.07–2.21 Å
O ×4 at 0.6111 0.2508 0.8700; neighbours 1 Mn at 1.91 Å, 2 Co at 1.93 Å, 3 Li at 2.06–2.10 Å
O ×4 at 0.6137 0.4915 0.1296; neighbours 1 Mn at 1.84 Å, 1 Co at 1.94 Å, 4 Li at 1.98–2.17 Å
O ×4 at 0.6093 0.7483 0.3694; neighbours 1 Mn at 1.92 Å, 2 Co at 1.92 Å, 3 Li at 2.08–2.10 Å
O ×4 at 0.6092 0.2502 0.3708; neighbours 2 Co at 1.91–1.93 Å, 1 Mn at 1.95 Å, 3 Li at 2.07–2.10 Å
Volume 255.0 Å³ per formula unit, formation energy -61.05 eV per formula unit

---

### Rb2TlInCl6
Space group Fm-3m (No. 225), 40 atoms in the conventional cell
Cell: a = 10.897 Å
Rb ×8 at 0.2500 0.7500 0.2500; neighbours 12 Cl at 3.86 Å
Tl ×4 at 0.5000 0.5000 0.5000; neighbours 6 Cl at 2.96 Å
In ×4 at 0.0000 0.0000 0.0000; neighbours 6 Cl at 2.49 Å
Cl ×24 at 0.2285 0.5000 0.5000; neighbours 1 In at 2.49 Å, 1 Tl at 2.96 Å, 4 Rb at 3.86 Å
Volume 323.5 Å³ per formula unit, formation energy -16.65 eV per formula unit